Crystal structure (calculated, from a machine-learned potential, ±3 kJ/mol per atom)

HgAl2O4
Space group Fd-3m (No. 227), 56 atoms in the conventional cell, origin choice 2
Cell: a = 8.412 Å
Al ×16 at 0.0000 0.7500 0.2500; neighbours 6 O at 1.94 Å
Hg ×8 at 0.1250 0.6250 0.6250; neighbours 4 O at 2.14 Å
O ×32 at 0.9783 0.7717 0.4783; neighbours 3 Al at 1.94 Å, 1 Hg at 2.14 Å
Volume 74.4 Å³ per formula unit, formation energy −1714 kJ/mol

Crystal structures (±0.03 eV/atom)

HgAl2S4
Space group Fd-3m (No. 227), 56 atoms in the conventional cell
Cell: a = 10.235 Å
Al ×16; neighbours 6 S at 2.42 Å
Hg ×8; neighbours 4 S at 2.48 Å
S ×32; neighbours 3 Al at 2.42 Å, 1 Hg at 2.48 Å
Volume 134.0 Å³ per formula unit, formation energy -1.042 eV/atom

HgAl2S4
Space group I-4 (No. 82), 14 atoms in the conventional cell
Cell: a = 5.484 Å, c = 10.193 Å
Al ×2; neighbours 4 S at 2.25 Å
Al ×2; neighbours 4 S at 2.25 Å
Hg ×2; neighbours 4 S at 2.53 Å
S ×8; neighbours 2 Al at 2.25 Å, 1 Hg at 2.53 Å
Volume 153.3 Å³ per formula unit, formation energy -1.044 eV/atom